# Relaxed crystal structures (calculated, machine-learned potential, ±1.2 kcal/mol per atom)

### MgY14Re2O28
Space group C2 (No. 5), 90 atoms in the conventional cell
Cell: a = 10.642 Å, b = 10.703 Å, c = 10.563 Å, β = 90.10 °
Y ×2 at 0.0000 0.9637 0.0000; neighbours 8 O at 2.27–2.83 Å
Y ×2 at 0.0000 0.5048 0.5000; neighbours 8 O at 2.41–2.60 Å
Y ×4 at 0.2287 0.7294 0.0108; neighbours 7 O at 2.22–2.59 Å
Y ×4 at 0.2356 0.5005 0.7694; neighbours 7 O at 2.17–2.59 Å
Y ×4 at 0.7529 0.7482 0.5022; neighbours 7 O at 2.22–3.14 Å
Y ×4 at 0.9823 0.7442 0.2564; neighbours 7 O at 2.20–3.06 Å
Y ×4 at 0.0087 0.2394 0.7266; neighbours 7 O at 2.22–2.69 Å
Y ×4 at 0.2649 0.4994 0.2700; neighbours 7 O at 2.27–2.46 Å
Mg ×2 at 0.0000 0.2211 0.0000; neighbours 6 O at 2.01–2.17 Å
Re ×2 at 0.0000 0.5008 0.0000; neighbours 6 O at 1.80–2.01 Å
Re ×2 at 0.0000 0.0018 0.5000; neighbours 6 O at 1.80–2.00 Å
O ×4 at 0.1425 0.6247 0.6299; neighbours 4 Y at 2.20–2.41 Å
O ×4 at 0.1299 0.3630 0.3681; neighbours 4 Y at 2.22–2.48 Å
O ×4 at 0.3558 0.3654 0.1306; neighbours 4 Y at 2.27–2.32 Å
O ×4 at 0.9032 0.8779 0.4108; neighbours 1 Re at 1.92 Å, 3 Y at 2.33–2.46 Å
O ×4 at 0.1286 0.1597 0.1253; neighbours 1 Mg at 2.01 Å, 4 Y at 2.22–2.83 Å
O ×4 at 0.1245 0.8593 0.1394; neighbours 4 Y at 2.24–2.33 Å
O ×4 at 0.8773 0.5401 0.8895; neighbours 1 Re at 1.80 Å, 3 Y at 2.30–3.06 Å
O ×4 at 0.8991 0.6163 0.1104; neighbours 1 Re at 2.01 Å, 3 Y at 2.22–2.28 Å
O ×4 at 0.9122 0.3692 0.0884; neighbours 1 Re at 1.93 Å, 1 Mg at 2.06 Å, 3 Y at 2.54–2.59 Å
O ×4 at 0.1258 0.6391 0.3638; neighbours 4 Y at 2.21–2.44 Å
O ×4 at 0.8761 0.1258 0.1311; neighbours 1 Mg at 2.17 Å, 4 Y at 2.29–2.58 Å
O ×4 at 0.1469 0.3687 0.6405; neighbours 4 Y at 2.17–2.60 Å
O ×4 at 0.8862 0.1202 0.4081; neighbours 1 Re at 2.00 Å, 3 Y at 2.22–2.34 Å
O ×4 at 0.3981 0.5339 0.6320; neighbours 1 Re at 1.80 Å, 3 Y at 2.29–3.14 Å
Volume 601.6 Å³ per formula unit, formation energy -3620 kcal/mol

---

### Mg6LaV
Space group Pm (No. 6), 8 atoms in the conventional cell
Cell: a = 6.417 Å, b = 4.664 Å, c = 7.100 Å, β = 116.67 °
La ×1 at 0.1834 0.5000 0.6169; neighbours 11 Mg at 3.21–3.39 Å, 3 V at 3.24–4.47 Å, 2 La at 4.66 Å
Mg ×1 at 0.6951 0.5000 0.6403; neighbours 1 V at 2.96 Å, 9 Mg at 3.11–3.37 Å, 2 La at 3.21 Å
Mg ×1 at 0.4504 0.5000 0.1507; neighbours 9 Mg at 3.11–3.33 Å, 2 V at 3.22 Å, 1 La at 3.39 Å
Mg ×1 at 0.5801 0.0000 0.8868; neighbours 8 Mg at 2.97–3.37 Å, 2 V at 3.12 Å, 2 La at 3.35 Å
Mg ×1 at 0.2995 0.0000 0.3559; neighbours 8 Mg at 2.97–3.37 Å, 2 V at 3.23 Å, 2 La at 3.27 Å
Mg ×1 at 0.8071 0.0000 0.3556; neighbours 8 Mg at 2.97–3.37 Å, 2 V at 3.22 Å, 2 La at 3.27 Å
Mg ×1 at 0.0561 0.0000 0.8873; neighbours 8 Mg at 2.97–3.37 Å, 2 V at 3.11 Å, 2 La at 3.35 Å
V ×1 at 0.9281 0.5000 0.1065; neighbours 11 Mg at 2.96–3.23 Å, 3 La at 3.24–4.47 Å
Volume 189.9 Å³ per formula unit, formation energy 27 kcal/mol

---

### Zn2W3O8
Space group P6_3mc (No. 186), 26 atoms in the conventional cell
Cell: a = 5.757 Å, c = 10.407 Å
Zn ×2 at 0.3333 0.6667 0.5341; neighbours 6 O at 2.04–2.26 Å
Zn ×2 at 0.3333 0.6667 0.9236; neighbours 4 O at 1.90 Å
W ×6 at 0.8175 0.1825 0.7425; neighbours 6 O at 2.00–2.07 Å, 2 W at 2.61 Å
O ×6 at 0.1679 0.3358 0.6490; neighbours 2 W at 2.00 Å, 1 Zn at 2.04 Å
O ×6 at 0.4840 0.9680 0.3724; neighbours 2 Zn at 1.90–2.26 Å, 2 W at 2.02 Å
O ×2 at 0.0000 0.0000 0.8383; neighbours 3 W at 2.07 Å
O ×2 at 0.6667 0.3333 0.6061; neighbours 1 Zn at 1.90 Å, 3 W at 2.07 Å
Volume 149.3 Å³ per formula unit, formation energy -586 kcal/mol

---

### C2H8Cl2N4S2Se
Space group P2_1/c (No. 14), 76 atoms in the conventional cell
Cell: a = 7.890 Å, b = 16.518 Å, c = 8.404 Å, β = 118.89 °
H ×4 at 0.7317 0.6157 0.0321; neighbours 1 N at 1.02 Å
H ×4 at 0.7682 0.5169 0.9871; neighbours 1 N at 1.02 Å
H ×4 at 0.7260 0.6430 0.3180; neighbours 1 N at 1.02 Å
H ×4 at 0.7472 0.5593 0.4519; neighbours 1 N at 1.02 Å
H ×4 at 0.5424 0.0988 0.9879; neighbours 1 N at 1.02 Å
H ×4 at 0.4095 0.1778 0.8406; neighbours 1 N at 1.02 Å
H ×4 at 0.8544 0.1236 0.2126; neighbours 1 N at 1.02 Å
H ×4 at 0.9566 0.2207 0.2428; neighbours 1 N at 1.01 Å
C ×4 at 0.7551 0.5323 0.2212; neighbours 2 N at 1.31 Å, 1 S at 1.76 Å
C ×4 at 0.6811 0.2066 0.0348; neighbours 2 N at 1.31 Å, 1 S at 1.76 Å
Se ×4 at 0.9096 0.3721 0.1315; neighbours 2 S at 2.20 Å
S ×4 at 0.7996 0.4312 0.2980; neighbours 1 C at 1.76 Å, 1 Se at 2.20 Å
S ×4 at 0.6458 0.3050 0.9433; neighbours 1 C at 1.76 Å, 1 Se at 2.21 Å
N ×4 at 0.7445 0.5558 0.0678; neighbours 2 H at 1.02 Å, 1 C at 1.31 Å
N ×4 at 0.7329 0.5816 0.3327; neighbours 2 H at 1.02 Å, 1 C at 1.31 Å
N ×4 at 0.5313 0.1583 0.9526; neighbours 2 H at 1.02 Å, 1 C at 1.31 Å
N ×4 at 0.8463 0.1820 0.1694; neighbours 2 H at 1.01 Å, 1 C at 1.31 Å
Cl ×4 at 0.2459 0.4965 0.3044
Cl ×4 at 0.2102 0.2689 0.0607
Volume 239.8 Å³ per formula unit, formation energy -128 kcal/mol

---

### WN2
Space group P4_2/n (No. 86), 24 atoms in the conventional cell, origin choice 2
Cell: a = 9.684 Å, c = 3.009 Å
W ×8 at 0.2498 0.4993 0.9088; neighbours 6 N at 1.82–2.31 Å
N ×8 at 0.1010 0.6484 0.0223; neighbours 3 W at 1.82–2.31 Å
N ×8 at 0.5987 0.6519 0.9991; neighbours 3 W at 1.82–2.23 Å
Volume 35.3 Å³ per formula unit, formation energy -3 kcal/mol

---

### Ba5Ru2Cl2O9
Space group Pnma (No. 62), 72 atoms in the conventional cell
Cell: a = 15.268 Å, b = 5.910 Å, c = 14.147 Å
Ba ×4 at 0.0006 0.7500 0.7317; neighbours 6 O at 2.65–3.12 Å, 3 Cl at 3.17–3.23 Å
Ba ×4 at 0.2932 0.2500 0.6688; neighbours 7 O at 2.63–2.98 Å, 2 Cl at 3.07–3.75 Å
Ba ×4 at 0.8733 0.7500 0.0209; neighbours 4 O at 2.68–2.82 Å, 4 Cl at 3.10–3.21 Å
Ba ×4 at 0.9302 0.7500 0.4408; neighbours 11 O at 2.81–2.96 Å, 1 Cl at 3.76 Å
Ba ×4 at 0.2603 0.7500 0.8537; neighbours 9 O at 2.76–2.96 Å, 1 Cl at 3.16 Å
Ru ×4 at 0.1539 0.7500 0.4372; neighbours 6 O at 1.87–2.10 Å
Ru ×4 at 0.8030 0.2500 0.3743; neighbours 6 O at 1.86–2.07 Å
Cl ×4 at 0.4276 0.2500 0.4468; neighbours 6 Ba at 3.10–3.75 Å
Cl ×4 at 0.4933 0.2500 0.6879; neighbours 5 Ba at 3.07–3.76 Å
O ×8 at 0.5901 0.5090 0.1139; neighbours 1 Ru at 1.87 Å, 4 Ba at 2.65–2.93 Å
O ×8 at 0.3419 0.0221 0.2057; neighbours 1 Ru at 1.86 Å, 4 Ba at 2.67–2.95 Å
O ×4 at 0.7545 0.2500 0.6504; neighbours 1 Ru at 1.87 Å, 4 Ba at 2.63–2.96 Å
O ×4 at 0.6818 0.2500 0.3308; neighbours 1 Ru at 1.95 Å, 5 Ba at 2.76–3.12 Å
O ×4 at 0.5793 0.7500 0.9430; neighbours 2 Ru at 2.04 Å, 4 Ba at 2.75–2.96 Å
O ×8 at 0.2735 0.4793 0.0195; neighbours 2 Ru at 2.07–2.10 Å, 4 Ba at 2.68–2.93 Å
Volume 319.1 Å³ per formula unit, formation energy -988 kcal/mol

---

### Li3Mn4P6O24
Space group P1 (No. 1), 74 atoms in the conventional cell
Cell: a = 8.074 Å, b = 8.335 Å, c = 11.754 Å, α = 90.12 °, β = 90.50 °, γ = 90.03 °
Li: neighbours 4 to 6 O at 1.87–2.39 Å
Mn: neighbours 6 O at 1.81–2.26 Å
P: neighbours 4 O at 1.49–1.56 Å
O: neighbours 1 P at 1.49–1.56 Å, 1 Mn at 1.81–2.26 Å, 0 to 2 Li at 1.87–2.39 Å
Volume 395.5 Å³ per formula unit, formation energy -1975 kcal/mol

---

### Tl2MgTi2P2S10
Space group P1 (No. 1), 17 atoms in the conventional cell
Cell: a = 6.432 Å, b = 7.041 Å, c = 9.269 Å, α = 107.17 °, β = 100.25 °, γ = 91.65 °
Mg ×1 at 0.2133 0.8614 0.2715; neighbours 4 S at 2.37–2.45 Å
Ti ×1 at 0.5030 0.3048 0.9927; neighbours 6 S at 2.30–2.72 Å, 1 Ti at 2.81 Å
Ti ×1 at 0.4924 0.7022 0.9887; neighbours 6 S at 2.31–2.76 Å, 1 Ti at 2.81 Å
Tl ×1 at 0.2964 0.3387 0.5811; neighbours 6 S at 3.03–3.39 Å
Tl ×1 at 0.7291 0.6731 0.4720; neighbours 7 S at 3.19–3.57 Å
P ×1 at 0.7226 0.1227 0.2725; neighbours 4 S at 1.97–2.08 Å
P ×1 at 0.2820 0.9011 0.7407; neighbours 4 S at 2.03–2.05 Å
S ×1 at 0.8314 0.8467 0.1793; neighbours 1 P at 2.08 Å, 1 Mg at 2.44 Å, 1 Ti at 2.52 Å, 1 Tl at 3.44 Å
S ×1 at 0.6697 0.4546 0.8490; neighbours 2 Ti at 2.30 Å, 1 Tl at 3.03 Å
S ×1 at 0.5975 0.9444 0.8301; neighbours 1 P at 2.03 Å, 2 Ti at 2.69 Å, 1 Tl at 3.57 Å
S ×1 at 0.4049 0.0714 0.1627; neighbours 1 P at 2.08 Å, 1 Mg at 2.44 Å, 2 Ti at 2.72–2.76 Å
S ×1 at 0.8424 0.3229 0.1831; neighbours 1 P at 2.03 Å, 1 Ti at 2.52 Å, 1 Tl at 3.27 Å
S ×1 at 0.2263 0.7669 0.5070; neighbours 1 P at 2.05 Å, 1 Mg at 2.45 Å, 3 Tl at 3.19–3.37 Å
S ×1 at 0.3389 0.5546 0.1474; neighbours 2 Ti at 2.33–2.36 Å, 1 Mg at 2.37 Å, 1 Tl at 3.43 Å
S ×1 at 0.7692 0.1995 0.4991; neighbours 1 P at 1.97 Å, 3 Tl at 3.37–3.43 Å
S ×1 at 0.1465 0.6945 0.8202; neighbours 1 P at 2.05 Å, 1 Ti at 2.47 Å, 1 Tl at 3.12 Å
S ×1 at 0.1545 0.1643 0.8156; neighbours 1 P at 2.03 Å, 1 Ti at 2.51 Å, 1 Tl at 3.05 Å
Volume 393.2 Å³ per formula unit, formation energy -320 kcal/mol